## Crystal structure (computed, ±6 kJ/mol per atom)

PaSi3
Space group Pm-3m (No. 221), 4 atoms in the conventional cell
Cell: a = 4.090 Å
Pa ×1 at 0.5000 0.5000 0.5000; neighbours 12 Si at 2.89 Å, 6 Pa at 4.09 Å
Si ×3 at 0.5000 0.0000 0.0000; neighbours 4 Pa at 2.89 Å
Volume 68.4 Å³ per formula unit, formation energy -155 kJ/mol

## Crystal structure (±0.07 eV/atom)

### SmPa3
Space group Pm-3m (No. 221), 4 atoms in the conventional cell
Cell: a = 4.704 Å
Sm ×1 at 0.0000 0.0000 0.0000; neighbours 12 Pa at 3.33 Å, 6 Sm at 4.70 Å
Pa ×3 at 0.0000 0.5000 0.5000; neighbours 14 Pa at 3.33–4.70 Å, 4 Sm at 3.33 Å
Volume 104.1 Å³ per formula unit, formation energy 0.125 eV/atom